# Crystal structures (calculated, ±5 kJ/mol per atom)

### LiV2F7
Space group Cc (No. 9), 40 atoms in the conventional cell
Cell: a = 7.648 Å, b = 6.745 Å, c = 9.960 Å, β = 91.63 °
Li ×4; neighbours 4 F at 1.81–1.95 Å
V ×4; neighbours 6 F at 1.82–2.06 Å
V ×4; neighbours 6 F at 1.83–2.02 Å
F ×4; neighbours 2 V at 1.93–1.96 Å
F ×4; neighbours 2 V at 1.90–1.97 Å
F ×4; neighbours 1 V at 1.82 Å, 1 Li at 1.82 Å
F ×4; neighbours 2 V at 1.91–1.98 Å
F ×4; neighbours 1 Li at 1.81 Å, 1 V at 1.83 Å
F ×4; neighbours 1 Li at 1.88 Å, 2 V at 1.98–2.00 Å
F ×4; neighbours 1 Li at 1.95 Å, 2 V at 2.02–2.06 Å
Volume 128.4 Å³ per formula unit, formation energy -2993 kJ/mol

---

### NdN
Space group Fm-3m (No. 225), 8 atoms in the conventional cell
Cell: a = 5.095 Å
Nd ×4; neighbours 6 N at 2.55 Å
N ×4; neighbours 6 Nd at 2.55 Å
Volume 33.1 Å³ per formula unit, formation energy -305 kJ/mol

---

### MgLa2Al
Space group Amm2 (No. 38), 8 atoms in the conventional cell
Cell: a = 3.884 Å, b = 7.679 Å, c = 7.678 Å
La ×4; neighbours 4 Mg at 3.34 Å, 4 Al at 3.34 Å, 6 La at 3.82–3.88 Å
Mg ×2; neighbours 8 La at 3.34 Å
Al ×2; neighbours 8 La at 3.34 Å
Volume 114.5 Å³ per formula unit, formation energy -107 kJ/mol

---

### KV6S8
Space group P-3 (No. 147), 15 atoms in the conventional cell
Cell: a = 9.165 Å, c = 3.274 Å
K ×1; neighbours 12 S at 3.09–3.85 Å
V ×6; neighbours 6 S at 2.33–2.54 Å, 2 V at 2.77 Å
S ×2; neighbours 6 V at 2.46 Å
S ×6; neighbours 4 V at 2.33–2.54 Å, 2 K at 3.09–3.85 Å
Volume 238.2 Å³ per formula unit, formation energy -1769 kJ/mol

---

### NaGe
Space group P2_1/c (No. 14), 32 atoms in the conventional cell
Cell: a = 11.756 Å, b = 6.623 Å, c = 11.360 Å, β = 115.77 °
Na ×4; neighbours 6 Ge at 2.92–3.53 Å, 7 Na at 3.52–4.07 Å
Na ×4; neighbours 5 Ge at 2.93–3.31 Å, 8 Na at 3.48–4.07 Å
Na ×4; neighbours 6 Ge at 3.00–3.48 Å, 6 Na at 3.48–3.86 Å
Na ×4; neighbours 6 Ge at 3.00–3.27 Å, 7 Na at 3.61–4.09 Å
Ge ×4; neighbours 3 Ge at 2.54–2.58 Å, 6 Na at 3.00–3.48 Å
Ge ×4; neighbours 3 Ge at 2.54–2.60 Å, 6 Na at 2.98–3.53 Å
Ge ×4; neighbours 3 Ge at 2.56–2.60 Å, 5 Na at 2.92–3.31 Å
Ge ×4; neighbours 3 Ge at 2.55–2.60 Å, 6 Na at 2.93–3.46 Å
Volume 49.8 Å³ per formula unit, formation energy -30 kJ/mol

---

### NaIn2Pb
Space group I4/mmm (No. 139), 8 atoms in the conventional cell
Cell: a = 4.587 Å, c = 9.842 Å
Na ×2; neighbours 4 Pb at 3.24 Å, 8 In at 3.36 Å
In ×4; neighbours 4 In at 3.24 Å, 4 Na at 3.36 Å, 4 Pb at 3.36 Å
Pb ×2; neighbours 4 Na at 3.24 Å, 8 In at 3.36 Å
Volume 103.5 Å³ per formula unit, formation energy -38 kJ/mol

---

### BeNdEu2O5
Space group P2_1/c (No. 14), 36 atoms in the conventional cell
Cell: a = 7.201 Å, b = 6.489 Å, c = 9.440 Å, β = 90.40 °
Nd ×4; neighbours 8 O at 2.32–2.83 Å
Eu ×4; neighbours 9 O at 2.56–2.75 Å
Eu ×4; neighbours 9 O at 2.37–2.83 Å
Be ×4; neighbours 4 O at 1.60–1.68 Å
O ×4; neighbours 1 Be at 1.61 Å, 2 Nd at 2.36–2.50 Å, 3 Eu at 2.59–2.75 Å
O ×4; neighbours 1 Be at 1.60 Å, 2 Nd at 2.32–2.44 Å, 3 Eu at 2.50–2.83 Å
O ×4; neighbours 4 Eu at 2.37–2.72 Å, 2 Nd at 2.39–2.83 Å
O ×4; neighbours 1 Be at 1.63 Å, 4 Eu at 2.40–2.64 Å, 1 Nd at 2.50 Å
O ×4; neighbours 1 Be at 1.68 Å, 4 Eu at 2.43–2.69 Å, 1 Nd at 2.43 Å
Volume 110.3 Å³ per formula unit, formation energy -2973 kJ/mol

---

### Ba5Er2Al2ZrO13
Space group P6_3/mmc (No. 194), 46 atoms in the conventional cell
Cell: a = 5.933 Å, c = 24.901 Å
Ba ×4; neighbours 9 O at 2.74–3.01 Å
Ba ×4; neighbours 12 O at 2.88–3.35 Å
Ba ×2; neighbours 9 O at 2.89–3.43 Å
Er ×4; neighbours 6 O at 2.21–2.23 Å
Zr ×2; neighbours 6 O at 2.08 Å
Al ×4; neighbours 4 O at 1.72–1.76 Å
O ×12; neighbours 1 Zr at 2.08 Å, 1 Er at 2.21 Å, 4 Ba at 2.74–2.97 Å
O ×12; neighbours 1 Al at 1.76 Å, 1 Er at 2.23 Å, 4 Ba at 2.89–3.35 Å
O ×2; neighbours 2 Al at 1.72 Å, 3 Ba at 3.43 Å
Volume 379.6 Å³ per formula unit, formation energy -7780 kJ/mol